# Relaxed crystal structures (calculated, ±0.03 eV/atom)

K3Cr4PO16
Space group Cc (No. 9), 96 atoms in the conventional cell
Cell: a = 9.500 Å, b = 11.433 Å, c = 14.468 Å, β = 106.39 °
K ×4 at 0.2052 0.5209 0.1495; neighbours 10 O at 2.67–3.26 Å
K ×4 at 0.6651 0.5204 0.6511; neighbours 10 O at 2.76–3.52 Å
K ×4 at 0.1686 0.7302 0.8903; neighbours 10 O at 2.70–3.21 Å
Cr ×4 at 0.9390 0.2669 0.1521; neighbours 4 O at 1.61–1.84 Å
Cr ×4 at 0.8341 0.5727 0.9417; neighbours 4 O at 1.60–1.87 Å
Cr ×4 at 0.9492 0.7491 0.2636; neighbours 4 O at 1.60–1.86 Å
Cr ×4 at 0.3398 0.4499 0.9440; neighbours 4 O at 1.60–1.84 Å
P ×4 at 0.1172 0.2515 0.9853; neighbours 4 O at 1.51–1.54 Å
O ×4 at 0.7922 0.6847 0.2395; neighbours 1 Cr at 1.61 Å, 2 K at 2.78–2.92 Å
O ×4 at 0.7661 0.7362 0.5971; neighbours 1 Cr at 1.61 Å, 3 K at 2.84–2.98 Å
O ×4 at 0.3872 0.4526 0.5279; neighbours 1 Cr at 1.62 Å, 3 K at 2.81–3.21 Å
O ×4 at 0.9785 0.6140 0.7136; neighbours 1 Cr at 1.61 Å, 3 K at 2.99–3.05 Å
O ×4 at 0.0706 0.6650 0.2420; neighbours 1 Cr at 1.60 Å, 1 K at 2.67 Å
O ×4 at 0.2780 0.5140 0.8417; neighbours 1 Cr at 1.61 Å, 2 K at 2.70–2.85 Å
O ×4 at 0.0534 0.7282 0.5688; neighbours 1 P at 1.51 Å, 1 Cr at 1.84 Å, 1 K at 3.26 Å
O ×4 at 0.9373 0.1307 0.7032; neighbours 1 Cr at 1.62 Å, 2 K at 2.74–2.79 Å
O ×4 at 0.8040 0.5641 0.4523; neighbours 1 Cr at 1.61 Å, 2 K at 2.71–3.52 Å
O ×4 at 0.9816 0.8444 0.7228; neighbours 1 Cr at 1.61 Å, 3 K at 2.88–3.03 Å
O ×4 at 0.7733 0.3839 0.3321; neighbours 1 Cr at 1.60 Å, 1 K at 2.76 Å
O ×4 at 0.1905 0.3655 0.9696; neighbours 1 P at 1.52 Å, 1 Cr at 1.84 Å, 1 K at 3.12 Å
O ×4 at 0.0067 0.3987 0.4849; neighbours 1 Cr at 1.62 Å, 2 K at 2.75 Å
O ×4 at 0.9956 0.2185 0.8948; neighbours 1 P at 1.53 Å, 1 Cr at 1.86 Å, 1 K at 3.09 Å
O ×4 at 0.9763 0.1335 0.4465; neighbours 1 Cr at 1.60 Å, 2 K at 2.70–3.26 Å
O ×4 at 0.7289 0.3488 0.5138; neighbours 1 P at 1.54 Å, 1 Cr at 1.87 Å, 1 K at 2.97 Å
Volume 376.9 Å³ per formula unit, formation energy -1.947 eV/atom

---

K2Cr2P3O12
Space group P1 (No. 1), 76 atoms in the conventional cell
Cell: a = 9.662 Å, b = 9.669 Å, c = 9.678 Å, α = 89.85 °, β = 89.94 °, γ = 89.80 °
K: neighbours 9 to 15 O at 2.76–3.54 Å
Cr: neighbours 6 O at 1.84–1.99 Å
P: neighbours 4 O at 1.51–1.57 Å
O: neighbours 1 P at 1.51–1.57 Å, 1 Cr at 1.84–1.99 Å, 1 to 3 K at 2.76–3.54 Å
Volume 226.0 Å³ per formula unit, formation energy -2.477 eV/atom

---

K2CrTiP3O12
Space group P1 (No. 1), 152 atoms in the conventional cell
Cell: a = 9.768 Å, b = 9.770 Å, c = 19.545 Å, α = 89.98 °, β = 90.00 °, γ = 89.95 °
K: neighbours 11 to 15 O at 2.76–3.54 Å
Ti: neighbours 6 O at 1.88–1.97 Å
Cr: neighbours 6 O at 1.94–1.99 Å
P: neighbours 4 O at 1.50–1.56 Å
O: neighbours 1 P at 1.50–1.56 Å, 0 to 1 Cr at 1.94–1.99 Å, 1 to 3 K at 2.76–3.54 Å, 0 to 1 Ti at 1.88–1.97 Å
Volume 233.1 Å³ per formula unit, formation energy -2.720 eV/atom

---

K2CrTiP3O12
Space group P2_13 (No. 198), 76 atoms in the conventional cell
Cell: a = 9.763 Å
K ×4 at 0.8156 0.6844 0.3156; neighbours 15 O at 2.87–3.43 Å
K ×4 at 0.0436 0.4564 0.5436; neighbours 12 O at 2.79–3.53 Å
Ti ×4 at 0.6633 0.6633 0.6633; neighbours 6 O at 1.91–1.94 Å
Cr ×4 at 0.8939 0.1061 0.6061; neighbours 6 O at 1.97 Å
P ×12 at 0.7071 0.3760 0.4763; neighbours 4 O at 1.51–1.54 Å
O ×12 at 0.7282 0.5165 0.5454; neighbours 1 P at 1.54 Å, 1 Ti at 1.94 Å, 3 K at 2.91–3.32 Å
O ×12 at 0.7465 0.3973 0.3254; neighbours 1 P at 1.54 Å, 1 Ti at 1.91 Å, 1 K at 2.89 Å
O ×12 at 0.8027 0.2783 0.5493; neighbours 1 P at 1.51 Å, 1 Cr at 1.98 Å, 3 K at 2.87–3.53 Å
O ×12 at 0.5594 0.3269 0.4870; neighbours 1 P at 1.52 Å, 1 Cr at 1.97 Å, 2 K at 2.79–3.43 Å
Volume 232.7 Å³ per formula unit, formation energy -2.725 eV/atom
Same arrangement of atoms: K2FeZrP3O12, K2FeSnP3O12, K2AlSnP3O12, K2AlTiP3O12

---

K2CrSO7
Space group P2_1/c (No. 14), 44 atoms in the conventional cell
Cell: a = 7.301 Å, b = 7.287 Å, c = 14.503 Å, β = 118.10 °
K ×4 at 0.5286 0.3885 0.1561; neighbours 9 O at 2.73–3.35 Å
K ×4 at 0.0502 0.2252 0.3616; neighbours 8 O at 2.71–2.94 Å
Cr ×4 at 0.6011 0.3353 0.4218; neighbours 4 O at 1.60–1.83 Å
S ×4 at 0.9859 0.7142 0.3831; neighbours 4 O at 1.45–1.57 Å
O ×4 at 0.3355 0.7192 0.1537; neighbours 1 Cr at 1.61 Å, 3 K at 2.72–2.78 Å
O ×4 at 0.1463 0.0882 0.1989; neighbours 1 S at 1.45 Å, 3 K at 2.73–2.94 Å
O ×4 at 0.8384 0.0865 0.0357; neighbours 1 S at 1.57 Å, 1 Cr at 1.83 Å, 1 K at 2.94 Å
O ×4 at 0.0879 0.8461 0.3469; neighbours 1 S at 1.46 Å, 3 K at 2.79–2.84 Å
O ×4 at 0.4704 0.2032 0.4588; neighbours 1 Cr at 1.62 Å, 3 K at 2.71–2.84 Å
O ×4 at 0.4668 0.9881 0.8622; neighbours 1 Cr at 1.60 Å, 2 K at 2.76–3.35 Å
O ×4 at 0.1159 0.2999 0.0631; neighbours 1 S at 1.45 Å, 2 K at 2.74 Å
Volume 170.2 Å³ per formula unit, formation energy -1.936 eV/atom

---

KTbCr2O8
Space group P2_12_12_1 (No. 19), 48 atoms in the conventional cell
Cell: a = 5.611 Å, b = 9.117 Å, c = 13.610 Å
K ×4 at 0.2192 0.5928 0.5961; neighbours 9 O at 2.69–3.47 Å
Tb ×4 at 0.7216 0.5409 0.8594; neighbours 8 O at 2.29–2.50 Å
Cr ×4 at 0.2322 0.6566 0.3429; neighbours 4 O at 1.64–1.66 Å
Cr ×4 at 0.7675 0.3176 0.6178; neighbours 4 O at 1.64–1.65 Å
O ×4 at 0.9608 0.1858 0.5998; neighbours 1 Cr at 1.64 Å, 1 Tb at 2.29 Å
O ×4 at 0.5053 0.7525 0.8889; neighbours 1 Cr at 1.64 Å, 1 Tb at 2.32 Å, 1 K at 3.47 Å
O ×4 at 0.7653 0.6895 0.7181; neighbours 1 Cr at 1.64 Å, 1 Tb at 2.36 Å, 1 K at 3.17 Å
O ×4 at 0.3060 0.0538 0.4664; neighbours 1 Cr at 1.65 Å, 1 Tb at 2.38 Å, 1 K at 2.81 Å
O ×4 at 0.6635 0.9853 0.7260; neighbours 1 Cr at 1.64 Å, 1 Tb at 2.50 Å, 1 K at 2.69 Å
O ×4 at 0.3148 0.1119 0.2724; neighbours 1 Cr at 1.65 Å, 1 Tb at 2.33 Å, 1 K at 3.44 Å
O ×4 at 0.0029 0.1662 0.0835; neighbours 1 Cr at 1.66 Å, 1 Tb at 2.38 Å, 2 K at 2.70–2.82 Å
O ×4 at 0.5279 0.1229 0.0900; neighbours 1 Cr at 1.66 Å, 1 Tb at 2.38 Å, 2 K at 2.92–2.94 Å
Volume 174.1 Å³ per formula unit, formation energy -2.308 eV/atom